Relaxed crystal structures (calculated, from a machine-learned potential, ±3 kJ/mol per atom)

FeSiP3O11
Space group R-3c (No. 167), 192 atoms in the conventional cell
Cell: a = 8.264 Å, c = 38.980 Å
Fe ×12 at 0.6667 0.3333 0.4912; neighbours 6 O at 1.98–2.02 Å
Si ×12 at 0.6667 0.3333 0.3736; neighbours 4 O at 1.57–1.61 Å
P ×36 at 0.3332 0.3733 0.4533; neighbours 4 O at 1.49–1.59 Å
O ×36 at 0.8255 0.5357 0.3870; neighbours 1 P at 1.57 Å, 1 Si at 1.61 Å
O ×36 at 0.5253 0.4122 0.4613; neighbours 1 P at 1.49 Å, 1 Fe at 1.98 Å
O ×36 at 0.7570 0.5590 0.5218; neighbours 1 P at 1.49 Å, 1 Fe at 2.02 Å
O ×18 at 0.1252 0.6667 0.4167; neighbours 2 P at 1.59 Å
O ×6 at 0.6667 0.3333 0.3333; neighbours 2 Si at 1.57 Å
Volume 192.1 Å³ per formula unit, formation energy −3863 kJ/mol

---

SmFePO
Space group P4/nmm (No. 129), 8 atoms in the conventional cell, origin choice 2
Cell: a = 3.854 Å, c = 8.076 Å
Sm ×2 at 0.2500 0.2500 0.8530; neighbours 4 O at 2.26 Å, 4 P at 3.22 Å, 4 Fe at 3.44 Å
Fe ×2 at 0.7500 0.2500 0.5000; neighbours 4 P at 2.23 Å, 4 Fe at 2.73 Å, 4 Sm at 3.44 Å
P ×2 at 0.2500 0.2500 0.3600; neighbours 4 Fe at 2.23 Å, 4 Sm at 3.22 Å
O ×2 at 0.7500 0.2500 0.0000; neighbours 4 Sm at 2.26 Å
Volume 60.0 Å³ per formula unit, formation energy −800 kJ/mol

---

Fe2SnP3O12
Space group R-3 (No. 148), 108 atoms in the conventional cell
Cell: a = 8.643 Å, c = 20.029 Å
Fe ×6 at 0.3333 0.6667 0.5140; neighbours 6 O at 1.89–2.13 Å
Fe ×6 at 0.3333 0.6667 0.3181; neighbours 6 O at 1.99–2.22 Å
Sn ×3 at 0.6667 0.3333 0.3333; neighbours 6 O at 2.08 Å
Sn ×3 at 0.3333 0.6667 0.1667; neighbours 6 O at 2.06 Å
P ×18 at 0.9982 0.6967 0.2514; neighbours 4 O at 1.49–1.58 Å
O ×18 at 0.3289 0.8814 0.3509; neighbours 1 P at 1.49 Å, 1 Fe at 1.99 Å
O ×18 at 0.8343 0.5008 0.2589; neighbours 1 P at 1.58 Å, 1 Sn at 2.08 Å, 1 Fe at 2.13 Å
O ×18 at 0.3144 0.4587 0.8579; neighbours 1 P at 1.51 Å, 1 Fe at 1.89 Å
O ×18 at 0.1613 0.6714 0.2366; neighbours 1 P at 1.56 Å, 1 Sn at 2.06 Å, 1 Fe at 2.22 Å
Volume 216.0 Å³ per formula unit, formation energy −3762 kJ/mol

---

Fe5SnP6O24
Space group R3 (No. 146), 108 atoms in the conventional cell
Cell: a = 8.558 Å, c = 20.339 Å
Fe ×3 at 0.6667 0.3333 0.3373; neighbours 6 O at 2.09–2.19 Å
Fe ×3 at 0.6667 0.3333 0.6862; neighbours 6 O at 1.90–2.09 Å
Fe ×3 at 0.6667 0.3333 0.8326; neighbours 6 O at 2.06 Å
Fe ×3 at 0.6667 0.3333 0.4774; neighbours 6 O at 1.91–2.06 Å
Fe ×3 at 0.6667 0.3333 0.9792; neighbours 6 O at 1.90–2.10 Å
Sn ×3 at 0.6667 0.3333 0.1907; neighbours 6 O at 1.96–2.06 Å
P ×9 at 0.9969 0.2976 0.7501; neighbours 4 O at 1.51–1.55 Å
P ×9 at 0.6257 0.9641 0.9151; neighbours 4 O at 1.50–1.56 Å
O ×9 at 0.8688 0.3466 0.0237; neighbours 1 P at 1.51 Å, 1 Fe at 1.90 Å
O ×9 at 0.1618 0.4861 0.7417; neighbours 1 P at 1.53 Å, 2 Fe at 2.06–2.09 Å
O ×9 at 0.0045 0.2058 0.8131; neighbours 1 P at 1.52 Å, 1 Sn at 1.96 Å
O ×9 at 0.8283 0.3184 0.7605; neighbours 1 P at 1.55 Å, 2 Fe at 2.06–2.09 Å
O ×9 at 0.5362 0.8599 0.8538; neighbours 1 P at 1.50 Å, 1 Fe at 1.91 Å
O ×9 at 0.8185 0.9904 0.9258; neighbours 1 P at 1.56 Å, 1 Sn at 2.06 Å, 1 Fe at 2.19 Å
O ×9 at 0.6506 0.1554 0.9049; neighbours 1 P at 1.56 Å, 2 Fe at 2.07–2.10 Å
O ×9 at 0.6811 0.1430 0.6434; neighbours 1 P at 1.51 Å, 1 Fe at 1.90 Å
Volume 430.0 Å³ per formula unit, formation energy −7673 kJ/mol

---

FeSnP2O8
Space group P2_1/m (No. 11), 24 atoms in the conventional cell
Cell: a = 4.895 Å, b = 5.873 Å, c = 9.816 Å, β = 90.93 °
Fe ×2 at 0.0714 0.7500 0.2267; neighbours 6 O at 1.97–2.29 Å
Sn ×2 at 0.5705 0.2500 0.2763; neighbours 6 O at 1.98–2.11 Å
P ×2 at 0.6135 0.7500 0.4130; neighbours 4 O at 1.49–1.56 Å
P ×2 at 0.1384 0.2500 0.0895; neighbours 4 O at 1.49–1.57 Å
O ×2 at 0.3151 0.2500 0.4344; neighbours 1 P at 1.53 Å, 1 Sn at 2.01 Å
O ×2 at 0.3108 0.7500 0.3912; neighbours 1 P at 1.49 Å, 1 Fe at 1.98 Å
O ×4 at 0.7567 0.9572 0.3440; neighbours 1 P at 1.56 Å, 1 Sn at 2.05 Å, 1 Fe at 2.29 Å
O ×4 at 0.2945 0.0490 0.1615; neighbours 1 P at 1.57 Å, 1 Sn at 2.11 Å, 1 Fe at 2.17 Å
O ×2 at 0.8373 0.2500 0.1272; neighbours 1 P at 1.53 Å, 1 Sn at 1.98 Å
O ×2 at 0.8366 0.7500 0.0616; neighbours 1 P at 1.49 Å, 1 Fe at 1.97 Å
Volume 141.1 Å³ per formula unit, formation energy −2583 kJ/mol

---

FeSn3P6O24
Space group P1 (No. 1), 34 atoms in the conventional cell
Cell: a = 8.240 Å, b = 8.241 Å, c = 8.739 Å, α = 116.86 °, β = 90.62 °, γ = 119.67 °
Fe ×1 at 0.1566 0.3244 0.4638; neighbours 6 O at 1.80–2.10 Å
Sn ×1 at 0.8492 0.7068 0.5609; neighbours 6 O at 1.99–2.07 Å
Sn ×1 at 0.6347 0.2777 0.9225; neighbours 6 O at 2.01–2.04 Å
Sn ×1 at 0.3674 0.7165 0.0792; neighbours 6 O at 1.99–2.01 Å
P ×1 at 0.2498 0.7873 0.7460; neighbours 4 O at 1.49–1.60 Å
P ×1 at 0.9637 0.2181 0.7433; neighbours 4 O at 1.50–1.60 Å
P ×1 at 0.5314 0.5015 0.7541; neighbours 4 O at 1.51–1.57 Å
P ×1 at 0.4514 0.4838 0.2527; neighbours 4 O at 1.52–1.56 Å
P ×1 at 0.0395 0.7859 0.2456; neighbours 4 O at 1.50–1.60 Å
P ×1 at 0.7617 0.2130 0.2561; neighbours 4 O at 1.51–1.58 Å
O ×1 at 0.7251 0.1992 0.0784; neighbours 1 P at 1.52 Å, 1 Sn at 2.02 Å
O ×1 at 0.4631 0.3335 0.0756; neighbours 1 P at 1.53 Å, 1 Sn at 2.03 Å
O ×1 at 0.0398 0.7216 0.7209; neighbours 1 P at 1.51 Å, 1 Sn at 2.01 Å
O ×1 at 0.8720 0.5952 0.0778; neighbours 1 P at 1.50 Å, 1 Sn at 2.04 Å
O ×1 at 0.3806 0.9943 0.7444; neighbours 1 P at 1.51 Å, 1 Sn at 2.02 Å
O ×1 at 0.2687 0.6153 0.5768; neighbours 1 P at 1.60 Å, 1 Fe at 1.80 Å
O ×1 at 0.9925 0.0355 0.6976; neighbours 1 P at 1.51 Å, 1 Sn at 2.01 Å
O ×1 at 0.7587 0.1487 0.7529; neighbours 1 P at 1.51 Å, 1 Sn at 2.01 Å
O ×1 at 0.6052 0.3636 0.7470; neighbours 1 P at 1.51 Å, 1 Sn at 2.01 Å
O ×1 at 0.6550 0.6680 0.3867; neighbours 1 P at 1.52 Å, 1 Sn at 1.99 Å
O ×1 at 0.3227 0.3334 0.3228; neighbours 1 P at 1.56 Å, 1 Fe at 1.85 Å
O ×1 at 0.0367 0.7640 0.4087; neighbours 1 P at 1.51 Å, 1 Sn at 2.07 Å
O ×1 at 0.9780 0.2676 0.5849; neighbours 1 P at 1.60 Å, 1 Fe at 1.82 Å
O ×1 at 0.6604 0.6654 0.7022; neighbours 1 P at 1.52 Å, 1 Sn at 1.99 Å
O ×1 at 0.3180 0.3388 0.6213; neighbours 1 P at 1.57 Å, 1 Fe at 1.83 Å
O ×1 at 0.3535 0.5896 0.2294; neighbours 1 P at 1.52 Å, 1 Sn at 1.99 Å
O ×1 at 0.2369 0.8616 0.2171; neighbours 1 P at 1.50 Å, 1 Sn at 2.01 Å
O ×1 at 0.0081 0.9814 0.3179; neighbours 1 P at 1.60 Å, 1 Fe at 2.10 Å
O ×1 at 0.7460 0.3867 0.4070; neighbours 1 P at 1.51 Å, 1 Sn at 2.01 Å
O ×1 at 0.6255 0.9967 0.2432; neighbours 1 P at 1.51 Å, 1 Sn at 2.00 Å
O ×1 at 0.1140 0.4248 0.9152; neighbours 1 P at 1.50 Å, 1 Sn at 2.01 Å
O ×1 at 0.9766 0.2686 0.2907; neighbours 1 P at 1.58 Å, 1 Fe at 1.83 Å
O ×1 at 0.5271 0.6224 0.9439; neighbours 1 P at 1.51 Å, 1 Sn at 1.99 Å
O ×1 at 0.3305 0.8091 0.9131; neighbours 1 P at 1.49 Å, 1 Sn at 2.00 Å
Volume 438.5 Å³ per formula unit, formation energy −6821 kJ/mol

---

SrFe2P2O8
Space group P2_1/c (No. 14), 52 atoms in the conventional cell
Cell: a = 9.333 Å, b = 6.819 Å, c = 10.485 Å, β = 109.58 °
Sr ×4 at 0.3034 0.8793 0.5161; neighbours 8 O at 2.45–2.97 Å
Fe ×4 at 0.0812 0.3491 0.6181; neighbours 6 O at 2.02–2.39 Å
Fe ×4 at 0.2867 0.1085 0.8356; neighbours 6 O at 2.02–2.56 Å
P ×4 at 0.0357 0.8296 0.6704; neighbours 4 O at 1.53–1.55 Å
P ×4 at 0.4242 0.1451 0.1218; neighbours 4 O at 1.52–1.56 Å
O ×4 at 0.1076 0.7936 0.8233; neighbours 1 P at 1.54 Å, 1 Fe at 2.09 Å, 1 Sr at 2.52 Å
O ×4 at 0.1097 0.0150 0.6377; neighbours 1 P at 1.53 Å, 2 Fe at 2.27–2.30 Å, 1 Sr at 2.70 Å
O ×4 at 0.1367 0.3462 0.8581; neighbours 1 P at 1.54 Å, 2 Fe at 2.21–2.39 Å, 1 Sr at 2.64 Å
O ×4 at 0.0651 0.6583 0.5848; neighbours 1 P at 1.55 Å, 2 Fe at 2.11–2.13 Å, 1 Sr at 2.97 Å
O ×4 at 0.4266 0.9184 0.7728; neighbours 1 P at 1.52 Å, 1 Fe at 2.10 Å, 1 Sr at 2.56 Å
O ×4 at 0.4486 0.3153 0.0366; neighbours 1 P at 1.53 Å, 2 Sr at 2.45–2.59 Å, 1 Fe at 2.56 Å
O ×4 at 0.3465 0.9824 0.0201; neighbours 1 P at 1.54 Å, 1 Fe at 2.02 Å, 1 Sr at 2.50 Å
O ×4 at 0.3086 0.3060 0.6951; neighbours 1 P at 1.56 Å, 2 Fe at 2.02–2.06 Å
Volume 157.2 Å³ per formula unit, formation energy −3184 kJ/mol

---

SrFe3P3O12
Space group Imma (No. 74), 76 atoms in the conventional cell
Cell: a = 10.420 Å, b = 13.352 Å, c = 6.506 Å
Sr ×4 at 0.5000 0.7500 0.4007; neighbours 8 O at 2.64–2.67 Å
Fe ×8 at 0.7500 0.3676 0.2500; neighbours 6 O at 2.10 Å
Fe ×4 at 0.5000 0.0000 0.0000; neighbours 6 O at 1.96–2.11 Å
P ×8 at 0.2500 0.5733 0.2500; neighbours 4 O at 1.52–1.56 Å
P ×4 at 0.5000 0.7500 0.9072; neighbours 4 O at 1.53–1.54 Å
O ×16 at 0.7103 0.3633 0.5665; neighbours 1 P at 1.52 Å, 1 Fe at 2.10 Å, 1 Sr at 2.67 Å
O ×8 at 0.5000 0.8431 0.0433; neighbours 1 P at 1.53 Å, 1 Fe at 2.11 Å, 1 Sr at 2.64 Å
O ×16 at 0.1387 0.5019 0.7043; neighbours 1 P at 1.56 Å, 2 Fe at 1.96–2.11 Å
O ×8 at 0.6166 0.2500 0.2389; neighbours 1 P at 1.54 Å, 2 Fe at 2.10 Å, 1 Sr at 2.64 Å
Volume 226.3 Å³ per formula unit, formation energy −4531 kJ/mol